Mixtures of solids and their lowest-energy products at 0 K (calculated)

22 Ce2Te3 + 11 SiTe2 -> 11 Si + 4 Ce10Te19 + 4 CeTe3
Formation energies (eV): Ce2Te3 -8.8286; SiTe2 0.0766; Si 0.0000; Ce10Te19 -46.3513; CeTe3 -4.7972.
ΔE = 11×(0.0000) + 4×(-46.3513) + 4×(-4.7972) − 22×(-8.8286) − 11×(0.0766) ≈ -11.21 ± 1.5 eV

3 CuTe + 2 La -> 3 Cu + La2Te3
Formation energies (eV): CuTe -0.26; La 0.00; Cu 0.00; La2Te3 -9.14.
ΔE = 3×(0.00) + 1×(-9.14) − 3×(-0.26) − 2×(0.00) = -8.36 ± 0.3 eV

PdF2 + 2 Rb -> Pd + 2 RbF
Formation energies (eV): PdF2 -3.74; Rb 0.00; Pd 0.00; RbF -5.78.
ΔE = 1×(0.00) + 2×(-5.78) − 1×(-3.74) − 2×(0.00) = -7.82 ± 0.1 eV

5 CO2 + 6 V -> 5 C + 2 V3O5
Formation energies (eV): CO2 -4.426; V 0.000; C 0.000; V3O5 -20.425.
ΔE = 5×(0.000) + 2×(-20.425) − 5×(-4.426) − 6×(0.000) ≈ -18.72 ± 0.4 eV

Cr2Se3 + USe3: no products of lower energy found

Hg2F2 + Ni -> 2 Hg + NiF2
Formation energies (eV): Hg2F2 -5.06; Ni 0.00; Hg 0.00; NiF2 -6.84.
ΔE = 2×(0.00) + 1×(-6.84) − 1×(-5.06) − 1×(0.00) = -1.78 ± 0.1 eV

---

3 NiSe + 2 Sm -> 3 Ni + Sm2Se3   -8.44 ± 0.3 eV
BaTe + SrTe: no products of lower energy found